Relaxed crystal structures (computed, from a machine-learned potential, ±5 kJ/mol per atom)

K8LaP4Se16
Space group C2 (No. 5), 58 atoms in the conventional cell
Cell: a = 21.417 Å, b = 8.977 Å, c = 10.186 Å, β = 115.75 °
K ×4 at 0.0995 0.8817 0.3693
K ×4 at 0.4346 0.6209 0.1588
K ×4 at 0.2427 0.5269 0.7356
K ×4 at 0.2909 0.0026 0.7969
La ×2 at 0.0000 0.4947 0.5000
P ×4 at 0.1172 0.7007 0.8698
P ×4 at 0.3683 0.7915 0.6085
Se ×4 at 0.1038 0.5291 0.3700
Se ×4 at 0.3881 0.9605 0.1758
Se ×4 at 0.0607 0.8021 0.6541
Se ×4 at 0.4268 0.6954 0.4965
Se ×4 at 0.4032 0.6819 0.8201
Se ×4 at 0.0701 0.7788 0.0147
Se ×4 at 0.2242 0.7787 0.9814
Se ×4 at 0.2572 0.7518 0.4870
Volume 881.9 Å³ per formula unit, formation energy -2663 kJ/mol

---

NdAuAs2
Space group Pnma (No. 62), 16 atoms in the conventional cell
Cell: a = 20.319 Å, b = 4.029 Å, c = 4.073 Å
Nd ×4 at 0.1180 0.2500 0.2234
As ×4 at 0.0017 0.2500 0.7023
As ×4 at 0.1585 0.7500 0.7243
Au ×4 at 0.2502 0.7500 0.2204
Volume 83.3 Å³ per formula unit, formation energy -343 kJ/mol